## Relaxed crystal structures (computed, ±0.7 kcal/mol per atom)

CrCl3
Space group P1 (No. 1), 24 atoms in the conventional cell
Cell: a = 7.597 Å, b = 7.661 Å, c = 11.584 Å, α = 105.27 °, β = 105.51 °, γ = 100.71 °
Cr ×1 at 0.6660 0.1597 0.3514
Cr ×1 at 0.3414 0.8459 0.6762
Cr ×1 at 0.0863 0.0871 0.1775
Cr ×1 at 0.9308 0.9322 0.8545
Cr ×1 at 0.0096 0.5074 0.0078
Cr ×1 at 0.4258 0.4298 0.8477
Cl ×1 at 0.7777 0.2957 0.5497
Cl ×1 at 0.5710 0.8623 0.2909
Cl ×1 at 0.2381 0.7430 0.4708
Cl ×1 at 0.4404 0.1637 0.6929
Cl ×1 at 0.1194 0.3975 0.1791
Cl ×1 at 0.0581 0.7789 0.1775
Cl ×1 at 0.8935 0.6181 0.8407
Cl ×1 at 0.9620 0.2345 0.8409
Cl ×1 at 0.0486 0.8820 0.6838
Cl ×1 at 0.6421 0.8168 0.6841
Cl ×1 at 0.9707 0.1419 0.3497
Cl ×1 at 0.3663 0.1895 0.3550
Cl ×1 at 0.6930 0.4141 0.0021
Cl ×1 at 0.3247 0.6015 0.0089
Cl ×1 at 0.2577 0.5460 0.6945
Cl ×1 at 0.6618 0.3342 0.2370
Cl ×1 at 0.2244 0.0327 0.0154
Cl ×1 at 0.7907 0.9854 0.0121
Volume 100.4 Å³ per formula unit, formation energy -110 kcal/mol

K3Hg3S2Cl5O6
Space group Pnma (No. 62), 76 atoms in the conventional cell
Cell: a = 22.143 Å, b = 5.939 Å, c = 12.149 Å
K ×4 at 0.4906 0.2500 0.1348
K ×4 at 0.0007 0.7500 0.1250
K ×4 at 0.1319 0.7500 0.3699
Hg ×4 at 0.8116 0.2500 0.1246
Hg ×4 at 0.1923 0.2500 0.1136
Hg ×4 at 0.3143 0.7500 0.1414
S ×4 at 0.9112 0.7500 0.8392
S ×4 at 0.9159 0.7500 0.4210
Cl ×4 at 0.4160 0.2500 0.3736
Cl ×4 at 0.3086 0.7500 0.3710
Cl ×4 at 0.7048 0.7500 0.3648
Cl ×4 at 0.1995 0.7500 0.6101
Cl ×4 at 0.2935 0.7500 0.8744
O ×4 at 0.4571 0.7500 0.1735
O ×8 at 0.5762 0.4541 0.9879
O ×8 at 0.0777 0.4538 0.2265
O ×4 at 0.0530 0.2500 0.0602
Volume 399.4 Å³ per formula unit, formation energy -637 kcal/mol